Relaxed crystal structures (computed, ±0.05 eV/atom)

### Ta3Ga2
Space group P4/mbm (No. 127), 10 atoms in the conventional cell
Cell: a = 6.856 Å, c = 3.492 Å
Ta ×4 at 0.1751 0.3249 0.5000; neighbours 6 Ga at 2.60–2.73 Å, 11 Ta at 3.07–3.58 Å
Ta ×2 at 0.0000 0.0000 0.0000; neighbours 4 Ga at 2.71 Å, 10 Ta at 3.07–3.49 Å
Ga ×4 at 0.1261 0.6261 0.0000; neighbours 1 Ga at 2.45 Å, 8 Ta at 2.60–2.73 Å
Volume 82.1 Å³ per formula unit, formation energy -0.380 eV/atom
Same arrangement of atoms: Pu3Si2, Zr3Si2, Nb3Si2, Mo3B2

---

### Y2AgZn
Space group Fm-3m (No. 225), 16 atoms in the conventional cell
Cell: a = 7.174 Å
Y ×8 at 0.2500 0.7500 0.2500; neighbours 4 Ag at 3.11 Å, 4 Zn at 3.11 Å, 6 Y at 3.59 Å
Zn ×4 at 0.0000 0.5000 0.5000; neighbours 8 Y at 3.11 Å
Ag ×4 at 0.5000 0.0000 0.0000; neighbours 8 Y at 3.11 Å
Volume 92.3 Å³ per formula unit, formation energy -0.322 eV/atom
Same arrangement of atoms: Sr2PtAg, Y2IrCu, Ho2OsGa, MgY2Hg

---

### Na2Ti4Nb4Si7S5O48
Space group P1 (No. 1), 210 atoms in the conventional cell
Cell: a = 8.644 Å, b = 15.025 Å, c = 22.028 Å, α = 89.32 °, β = 89.91 °, γ = 89.99 °
Na: neighbours 6 O at 2.31–2.92 Å
Ti: neighbours 6 O at 1.76–2.26 Å
Nb: neighbours 6 O at 1.81–2.25 Å
Si: neighbours 4 O at 1.58–1.67 Å
S: neighbours 4 O at 1.44–1.52 Å
O: neighbours 0 to 1 Si at 1.58–1.67 Å, 0 to 1 Ti at 1.76–2.26 Å, 0 to 1 Nb at 1.81–2.25 Å, 0 to 1 S at 1.44–1.52 Å, 0 to 1 Na at 2.31–2.92 Å
Volume 953.5 Å³ per formula unit, formation energy -2.569 eV/atom

---

### Fe3O4F2
Space group P2_1/c (No. 14), 18 atoms in the conventional cell
Cell: a = 4.525 Å, b = 4.521 Å, c = 10.008 Å, β = 115.91 °
Fe ×2 at 0.5000 0.5000 0.0000; neighbours 4 O at 1.84–1.88 Å, 2 F at 2.07 Å
Fe ×4 at 0.8071 0.5203 0.3423; neighbours 4 O at 1.89–1.98 Å, 2 F at 2.03–2.07 Å
O ×4 at 0.2052 0.7067 0.4981; neighbours 3 Fe at 1.88–1.98 Å
O ×4 at 0.5209 0.6697 0.8369; neighbours 3 Fe at 1.84–1.96 Å
F ×4 at 0.8746 0.7212 0.1722; neighbours 3 Fe at 2.03–2.07 Å
Volume 92.1 Å³ per formula unit, formation energy -1.789 eV/atom